Relaxed crystal structures (calculated, from a machine-learned potential, ±1.2 kcal/mol per atom)

V4WC5
Space group R-3m (No. 166), 30 atoms in the conventional cell
Cell: a = 2.969 Å, c = 36.353 Å
V ×6 at 0.6667 0.3333 0.9313; neighbours 6 C at 2.08–2.10 Å, 9 V at 2.92–2.97 Å, 3 W at 3.03 Å
V ×6 at 0.3333 0.6667 0.8662; neighbours 6 C at 2.09 Å, 12 V at 2.92–2.97 Å
W ×3 at 0.3333 0.6667 0.6667; neighbours 6 C at 2.15 Å, 6 W at 2.97 Å, 6 V at 3.03 Å
C ×6 at 0.3333 0.6667 0.7678; neighbours 6 V at 2.08 Å
C ×3 at 0.6667 0.3333 0.8333; neighbours 6 V at 2.09 Å
C ×6 at 0.0000 0.0000 0.7022; neighbours 3 V at 2.10 Å, 3 W at 2.15 Å
Volume 92.5 Å³ per formula unit, formation energy -75 kcal/mol

---

W2C
Space group Pnnm (No. 58), 6 atoms in the conventional cell
Cell: a = 4.691 Å, b = 5.251 Å, c = 3.010 Å
W ×4 at 0.2599 0.6586 0.5000; neighbours 3 C at 2.11 Å, 12 W at 2.80–3.03 Å
C ×2 at 0.0000 0.5000 0.0000; neighbours 6 W at 2.11 Å
Volume 37.1 Å³ per formula unit, formation energy -2 kcal/mol

---

W3C
Space group R3m (No. 160), 12 atoms in the conventional cell
Cell: a = 8.082 Å, c = 2.821 Å
W ×9 at 0.2155 0.4311 0.1719; neighbours 2 C at 2.13–2.21 Å, 16 W at 2.78–4.01 Å
C ×3 at 0.3333 0.6667 0.6513; neighbours 6 W at 2.13–2.21 Å
Volume 53.2 Å³ per formula unit, formation energy 26 kcal/mol

* * *

Relaxed crystal structures (±0.05 eV/atom)

WC
Space group Pm-3m (No. 221), 2 atoms in the conventional cell
Cell: a = 2.707 Å
W ×1 at 0.5000 0.5000 0.5000; neighbours 8 C at 2.34 Å, 18 W at 2.71–3.83 Å
C ×1 at 0.0000 0.0000 0.0000; neighbours 8 W at 2.34 Å
Volume 19.8 Å³ per formula unit, formation energy 0.744 eV/atom

---

W9C4
Space group R32 (No. 155), 78 atoms in the conventional cell
Cell: a = 8.985 Å, c = 14.161 Å
W ×18 at 0.7767 0.2210 0.4184; neighbours 3 C at 2.09–2.11 Å, 12 W at 2.88–3.06 Å
W ×18 at 0.1082 0.2145 0.7503; neighbours 2 C at 2.12 Å, 12 W at 2.88–3.06 Å
W ×18 at 0.1125 0.8906 0.4152; neighbours 3 C at 2.10 Å, 12 W at 2.89–3.00 Å
C ×9 at 0.0000 0.3345 0.5000; neighbours 6 W at 2.09–2.12 Å
C ×9 at 0.6660 0.9994 0.6667; neighbours 6 W at 2.10–2.12 Å
C ×3 at 0.3333 0.6667 0.6667; neighbours 6 W at 2.11 Å
C ×3 at 0.0000 0.0000 0.5000; neighbours 6 W at 2.10 Å
Volume 165.0 Å³ per formula unit, formation energy -0.012 eV/atom

---

WC
Space group Fm-3m (No. 225), 8 atoms in the conventional cell
Cell: a = 4.354 Å
W ×4 at 0.5000 0.0000 0.0000; neighbours 6 C at 2.18 Å, 12 W at 3.08 Å
C ×4 at 0.5000 0.0000 0.5000; neighbours 6 W at 2.18 Å
Volume 20.6 Å³ per formula unit, formation energy 0.286 eV/atom
Same arrangement of atoms: YbTe, PuAs, UBi, BaTe

---

W2C
Space group Pbcn (No. 60), 12 atoms in the conventional cell
Cell: a = 4.728 Å, b = 6.048 Å, c = 5.194 Å
W ×8 at 0.2443 0.1234 0.0815; neighbours 3 C at 2.10 Å, 12 W at 2.88–3.02 Å
C ×4 at 0.5000 0.1220 0.7500; neighbours 6 W at 2.10 Å
Volume 37.1 Å³ per formula unit, formation energy -0.029 eV/atom

---

YWC2
Space group Pnma (No. 62), 16 atoms in the conventional cell
Cell: a = 5.684 Å, b = 3.355 Å, c = 10.766 Å
Y ×4 at 0.5864 0.2500 0.8627; neighbours 7 C at 2.44–2.57 Å, 7 W at 3.20–3.37 Å, 6 Y at 3.36–3.74 Å
W ×4 at 0.9029 0.2500 0.1102; neighbours 5 C at 2.02–2.27 Å, 4 W at 3.11–3.36 Å, 7 Y at 3.20–3.37 Å
C ×4 at 0.6604 0.2500 0.2468; neighbours 2 W at 2.02–2.12 Å, 4 Y at 2.48–2.54 Å
C ×4 at 0.2249 0.2500 0.9857; neighbours 3 W at 2.10–2.27 Å, 3 Y at 2.44–2.57 Å
Volume 51.3 Å³ per formula unit, formation energy -0.378 eV/atom

---

Y2C
Space group R-3m (No. 166), 9 atoms in the conventional cell
Cell: a = 3.606 Å, c = 18.126 Å
Y ×6 at 0.6667 0.3333 0.0745; neighbours 3 C at 2.48 Å, 12 Y at 3.41–3.94 Å
C ×3 at 0.0000 0.0000 0.0000; neighbours 6 Y at 2.48 Å
Volume 68.0 Å³ per formula unit, formation energy -0.424 eV/atom
Same arrangement of atoms: Yb2C, Lu2C, Sm2C, Dy2C

---

YC
Space group C2/m (No. 12), 8 atoms in the conventional cell
Cell: a = 8.272 Å, b = 3.738 Å, c = 5.463 Å, β = 129.90 °
Y ×4 at 0.7505 0.0000 0.2551; neighbours 6 C at 2.43–2.69 Å, 16 Y at 3.17–4.63 Å
C ×4 at 0.5202 0.0000 0.3878; neighbours 1 C at 1.46 Å, 6 Y at 2.43–2.69 Å
Volume 32.4 Å³ per formula unit, formation energy -0.362 eV/atom

---

Y4C5
Space group Pbam (No. 55), 18 atoms in the conventional cell
Cell: a = 6.528 Å, b = 11.909 Å, c = 3.662 Å
Y ×4 at 0.7539 0.0425 0.0000; neighbours 5 C at 2.40–2.65 Å, 10 Y at 3.37–3.74 Å
Y ×4 at 0.6093 0.3045 0.5000; neighbours 9 C at 2.43–2.88 Å, 10 Y at 3.47–3.74 Å
C ×2 at 0.0000 0.0000 0.5000; neighbours 6 Y at 2.43–2.49 Å
C ×4 at 0.8613 0.2352 0.0000; neighbours 1 C at 1.33 Å, 5 Y at 2.40–2.60 Å
C ×4 at 0.9045 0.3441 0.0000; neighbours 1 C at 1.33 Å, 6 Y at 2.58–2.88 Å
Volume 142.4 Å³ per formula unit, formation energy -0.478 eV/atom